Reactions of solids, 0 K (calculated, from a machine-learned potential)

3 RbF + LuBr3 ⟶ 3 RbBr + LuF3   -4.23 ± 0.07 eV
2 La2S3 + 3 HfF4 ⟶ 4 LaF3 + 3 HfS2   -2.26 ± 0.6 eV
Al2Se3 + 2 GaN ⟶ 2 AlN + Ga2Se3   -2.23 ± 0.3 eV
BeI2 + CaCl2 ⟶ BeCl2 + CaI2   -0.28 ± 0.04 eV
6 RbCl + Ga2Se3 ⟶ 3 Rb2Se + 2 GaCl3   8.76 ± 0.5 eV
2 SrS + HfI4 ⟶ 2 SrI2 + HfS2   -2.02 ± 0.2 eV
2 ScF3 + Y2Se3 ⟶ Sc2Se3 + 2 YF3   -0.56 ± 0.4 eV
3 Cs2Te + 2 NdI3 ⟶ 6 CsI + Nd2Te3   -6.93 ± 0.5 eV

3 K2Se + Zn3N2 → 2 K3N + 3 ZnSe
Formation energies (eV): K2Se -3.842; Zn3N2 -0.239; K3N 1.928; ZnSe -1.846.
ΔE = 2×(1.928) + 3×(-1.846) − 3×(-3.842) − 1×(-0.239) ≈ 10.08 ± 0.5 eV

Cs2Se + SrBr2 → 2 CsBr + SrSe
Formation energies (eV): Cs2Se -3.88; SrBr2 -7.36; CsBr -4.15; SrSe -4.76.
ΔE = 2×(-4.15) + 1×(-4.76) − 1×(-3.88) − 1×(-7.36) = -1.82 ± 0.18 eV

3 Rb2O + 2 NdI3 → 6 RbI + Nd2O3
Formation energies (eV): Rb2O -3.36; NdI3 -6.16; RbI -3.46; Nd2O3 -18.72.
ΔE = 6×(-3.46) + 1×(-18.72) − 3×(-3.36) − 2×(-6.16) = -17.08 ± 0.3 eV

3 BeO + Mg3N2 → Be3N2 + 3 MgO
Formation energies (eV): BeO -6.3301; Mg3N2 -4.5347; Be3N2 -6.2289; MgO -6.2569.
ΔE = 1×(-6.2289) + 3×(-6.2569) − 3×(-6.3301) − 1×(-4.5347) ≈ -1.47 ± 0.4 eV

3 KI + GaCl3 → 3 KCl + GaI3
Formation energies (eV): KI -3.41; GaCl3 -5.41; KCl -4.53; GaI3 -2.33.
ΔE = 3×(-4.53) + 1×(-2.33) − 3×(-3.41) − 1×(-5.41) = -0.28 ± 0.07 eV

2 LiF + BeI2 → 2 LiI + BeF2
Formation energies (eV): LiF -6.424; BeI2 -2.177; LiI -2.820; BeF2 -10.728.
ΔE = 2×(-2.820) + 1×(-10.728) − 2×(-6.424) − 1×(-2.177) ≈ -1.34 ± 0.05 eV

3 RbF + YBr3 → 3 RbBr + YF3
Formation energies (eV): RbF -5.78; YBr3 -8.64; RbBr -4.03; YF3 -17.97.
ΔE = 3×(-4.03) + 1×(-17.97) − 3×(-5.78) − 1×(-8.64) = -4.08 ± 0.07 eV

Ag2O + ZnSe → Ag2Se + ZnO
Formation energies (eV): Ag2O -0.36; ZnSe -1.85; Ag2Se -0.43; ZnO -3.65.
ΔE = 1×(-0.43) + 1×(-3.65) − 1×(-0.36) − 1×(-1.85) = -1.87 ± 0.15 eV

2 SrTe + HfSe2 → 2 SrSe + HfTe2
Formation energies (eV): SrTe -4.04; HfSe2 -4.61; SrSe -4.76; HfTe2 -2.97.
ΔE = 2×(-4.76) + 1×(-2.97) − 2×(-4.04) − 1×(-4.61) = 0.20 ± 0.2 eV

SrS + CdBr2 → SrBr2 + CdS
Formation energies (eV): SrS -4.97; CdBr2 -3.16; SrBr2 -7.36; CdS -1.60.
ΔE = 1×(-7.36) + 1×(-1.60) − 1×(-4.97) − 1×(-3.16) = -0.83 ± 0.11 eV

3 Li2Te + 2 GaI3 = 6 LiI + Ga2Te3
Formation energies (eV): Li2Te -3.604; GaI3 -2.330; LiI -2.820; Ga2Te3 -2.044.
ΔE = 6×(-2.820) + 1×(-2.044) − 3×(-3.604) − 2×(-2.330) ≈ -3.49 ± 0.5 eV

3 K2S + 2 AlI3 = 6 KI + Al2S3
Formation energies (eV): K2S -3.761; AlI3 -3.139; KI -3.407; Al2S3 -6.615.
ΔE = 6×(-3.407) + 1×(-6.615) − 3×(-3.761) − 2×(-3.139) ≈ -9.50 ± 0.4 eV

3 MgCl2 + Al2O3 = 3 MgO + 2 AlCl3
Formation energies (eV): MgCl2 -6.670; Al2O3 -17.463; MgO -6.257; AlCl3 -7.366.
ΔE = 3×(-6.257) + 2×(-7.366) − 3×(-6.670) − 1×(-17.463) ≈ 3.97 ± 0.2 eV